Polymorphs of VReO4 (computed, ±0.9 kcal/mol)

A) Cmcm, 61.4 Å³ per formula unit, energy above the lowest 0.5 kcal/mol; a = 5.605 Å, b = 13.402 Å, c = 6.544 Å
   V: 6 O at 1.91–1.98 Å, 2 V at 2.81 Å
   Re: 6 O at 1.93–2.01 Å, 1 Re at 2.49 Å
   O: 1 to 2 V at 1.91–1.98 Å, 1 to 2 Re at 1.93–2.01 Å
B) Cmcm, 61.7 Å³ per formula unit, energy above the lowest 2.0 kcal/mol; a = 5.581 Å, b = 13.086 Å, c = 6.756 Å
   V: 6 O at 1.88–2.08 Å, 2 V at 2.79 Å
   Re: 6 O at 1.93–2.01 Å, 1 Re at 2.51 Å
   O: 1 to 2 Re at 1.93–2.01 Å, 1 to 2 V at 1.88–2.08 Å
C) C2/m, 61.3 Å³ per formula unit, energy above the lowest 0.0 kcal/mol; a = 9.329 Å, b = 5.605 Å, c = 4.693 Å, β = 91.5 °
   V: 6 O at 1.94–1.97 Å, 2 V at 2.81 Å
   Re: 6 O at 1.93–2.02 Å, 1 Re at 2.48 Å
   O: 1 to 2 V at 1.94–1.97 Å, 1 to 2 Re at 1.93–2.02 Å
D) C2/m, 61.5 Å³ per formula unit, energy above the lowest 1.4 kcal/mol; a = 18.748 Å, b = 5.592 Å, c = 4.697 Å, β = 91.6 °
   V: 6 O at 1.88–2.08 Å, 2 V at 2.80 Å
   Re: 6 O at 1.93–2.02 Å, 1 Re at 2.50 Å
   O: 1 to 2 Re at 1.93–2.02 Å, 1 to 2 V at 1.88–2.08 Å
E) Cmmm, 61.7 Å³ per formula unit, energy above the lowest 2.6 kcal/mol; a = 6.551 Å, b = 6.754 Å, c = 5.583 Å
   V: 6 O at 1.88–2.07 Å, 2 V at 2.79 Å
   Re: 6 O at 1.93–2.01 Å, 1 Re at 2.52 Å
   O: 1 to 2 V at 1.88–2.07 Å, 1 to 2 Re at 1.93–2.01 Å
F) Immm, 61.8 Å³ per formula unit, energy above the lowest 2.2 kcal/mol; a = 5.587 Å, b = 6.552 Å, c = 6.757 Å
   V: 6 O at 1.87–2.08 Å, 2 V at 2.79 Å
   Re: 6 O at 1.93–2.01 Å, 1 Re at 2.52 Å
   O: 1 to 2 Re at 1.93–2.01 Å, 1 to 2 V at 1.87–2.08 Å

Polymorphs of VRh (±7 meV/atom)

A) P4/mmm, 26.9 Å³ per formula unit, relative energy 19 meV/atom; a = 2.730 Å, c = 3.613 Å
   V (0.000, 0.000, 0.500): 8 Rh at 2.64 Å, 6 V at 2.73–3.61 Å
   Rh (0.500, 0.500, 0.000): 8 V at 2.64 Å, 4 Rh at 2.73 Å

B) Cmmm, 26.8 Å³ per formula unit, relative energy 0 meV/atom; a = 5.772 Å, b = 6.675 Å, c = 2.784 Å
   V (0.793, 0.500, 0.000): 8 V at 2.39–3.67 Å, 8 Rh at 2.62–2.64 Å
   Rh (0.000, 0.215, 0.500): 8 V at 2.62–2.64 Å, 5 Rh at 2.78–2.92 Å

Polymorphs of VRh2Sn (±0.6 kcal/mol)

1) Fm-3m, 60.5 Å³ per formula unit, energy above the lowest 8.8 kcal/mol; a = 6.230 Å
   V (0.500, 0.000, 0.000): 8 Rh at 2.70 Å, 6 Sn at 3.12 Å
   Sn (0.000, 0.500, 0.500): 8 Rh at 2.70 Å, 6 V at 3.12 Å
   Rh (0.750, 0.750, 0.250): 4 Sn at 2.70 Å, 4 V at 2.70 Å, 6 Rh at 3.12 Å
2) I4/mmm, 59.5 Å³ per formula unit, energy above the lowest 0.0 kcal/mol; a = 4.029 Å, c = 7.335 Å
   V (0.000, 0.000, 0.500): 8 Rh at 2.72 Å, 4 Sn at 2.85 Å
   Sn (0.000, 0.000, 0.000): 8 Rh at 2.72 Å, 4 V at 2.85 Å
   Rh (0.000, 0.500, 0.250): 4 Sn at 2.72 Å, 4 V at 2.72 Å, 4 Rh at 2.85 Å